Crystal structures (calculated, ±1.2 kcal/mol per atom)

### SrMg14Mn
Space group Amm2 (No. 38), 32 atoms in the conventional cell
Cell: a = 10.391 Å, b = 6.436 Å, c = 11.452 Å
Sr ×2 at 0.5000 0.0000 0.6784; neighbours 2 Mn at 3.23 Å, 10 Mg at 3.27–3.33 Å
Mg ×2 at 0.0000 0.5000 0.6678; neighbours 12 Mg at 3.15–3.32 Å
Mg ×2 at 0.0000 0.0000 0.6660; neighbours 12 Mg at 3.14–3.30 Å
Mg ×4 at 0.5000 0.7438 0.4286; neighbours 2 Mn at 3.05–3.52 Å, 8 Mg at 3.14–3.33 Å, 2 Sr at 3.27–3.30 Å
Mg ×4 at 0.0000 0.7562 0.4160; neighbours 12 Mg at 3.09–3.35 Å
Mg ×8 at 0.2435 0.7454 0.5798; neighbours 10 Mg at 3.15–3.37 Å, 1 Mn at 3.22 Å, 1 Sr at 3.33 Å
Mg ×4 at 0.2661 0.0000 0.3250; neighbours 1 Mn at 3.10 Å, 11 Mg at 3.17–3.36 Å
Mg ×4 at 0.2359 0.5000 0.3367; neighbours 11 Mg at 3.09–3.37 Å, 1 Sr at 3.29 Å
Mn ×2 at 0.5000 0.5000 0.6571; neighbours 10 Mg at 3.05–3.52 Å, 2 Sr at 3.23 Å
Volume 383.0 Å³ per formula unit, formation energy 27 kcal/mol

### CaMg6SnO8
Space group Pm (No. 6), 16 atoms in the conventional cell
Cell: a = 4.221 Å, b = 4.221 Å, c = 10.076 Å, β = 90.18 °
Ca ×1 at 0.0022 0.0000 0.0158; neighbours 6 O at 2.29–3.04 Å
Mg ×1 at 0.9993 0.0000 0.5205; neighbours 6 O at 1.95–2.50 Å
Mg ×1 at 0.4991 0.5000 0.5168; neighbours 6 O at 2.05–2.16 Å
Mg ×1 at 0.4979 0.0000 0.3082; neighbours 5 O at 2.04–2.14 Å
Mg ×1 at 0.5008 0.0000 0.7268; neighbours 6 O at 2.01–2.18 Å
Mg ×1 at 0.9974 0.5000 0.3082; neighbours 5 O at 2.04–2.14 Å
Mg ×1 at 0.0008 0.5000 0.7268; neighbours 6 O at 2.01–2.18 Å
Sn ×1 at 0.5025 0.5000 0.9708; neighbours 5 O at 2.16–2.42 Å
O ×1 at 0.9980 0.0000 0.2729; neighbours 5 Mg at 2.14–2.50 Å, 1 Ca at 2.59 Å
O ×1 at 0.0007 0.0000 0.7145; neighbours 5 Mg at 1.95–2.11 Å, 1 Ca at 3.04 Å
O ×1 at 0.4974 0.5000 0.3136; neighbours 5 Mg at 2.05–2.11 Å
O ×1 at 0.5009 0.5000 0.7309; neighbours 5 Mg at 2.11–2.16 Å, 1 Sn at 2.42 Å
O ×1 at 0.5018 0.0000 0.9263; neighbours 1 Mg at 2.01 Å, 2 Sn at 2.16 Å, 2 Ca at 2.29 Å
O ×1 at 0.4992 0.0000 0.5109; neighbours 6 Mg at 2.04–2.18 Å
O ×1 at 0.0026 0.5000 0.9263; neighbours 1 Mg at 2.01 Å, 2 Sn at 2.16 Å, 2 Ca at 2.30 Å
O ×1 at 0.9991 0.5000 0.5109; neighbours 6 Mg at 2.04–2.18 Å
Volume 179.5 Å³ per formula unit, formation energy -1011 kcal/mol

### Hg5Sb2I6
Space group Pna2_1 (No. 33), 52 atoms in the conventional cell
Cell: a = 21.144 Å, b = 8.106 Å, c = 10.628 Å
Hg ×4 at 0.1745 0.4111 0.7841; neighbours 1 Sb at 2.65 Å, 4 I at 2.69–3.69 Å
Hg ×4 at 0.7701 0.6513 0.6641; neighbours 1 Sb at 2.65 Å, 5 I at 2.66–3.68 Å
Hg ×4 at 0.6039 0.4525 0.4973; neighbours 1 Sb at 2.67 Å, 4 I at 2.76–3.67 Å
Hg ×4 at 0.4785 0.7314 0.6448; neighbours 1 Sb at 2.68 Å, 3 I at 2.89–3.07 Å
Hg ×4 at 0.6127 0.5826 0.9040; neighbours 1 Sb at 2.68 Å, 4 I at 2.76–3.62 Å
Sb ×4 at 0.0813 0.7233 0.5007; neighbours 2 Hg at 2.67 Å, 1 Sb at 2.84 Å
Sb ×4 at 0.1579 0.7241 0.7198; neighbours 3 Hg at 2.65–2.68 Å, 1 Sb at 2.84 Å
I ×4 at 0.5558 0.2938 0.7824; neighbours 3 Hg at 2.93–3.45 Å
I ×4 at 0.2908 0.7493 0.9992; neighbours 3 Hg at 2.76–3.68 Å
I ×4 at 0.8781 0.4986 0.6081; neighbours 3 Hg at 2.66–3.69 Å
I ×4 at 0.1230 0.9926 0.1565; neighbours 4 Hg at 2.76–3.67 Å
I ×4 at 0.5122 0.2043 0.4167; neighbours 3 Hg at 2.92–3.16 Å
I ×4 at 0.7486 0.8221 0.3788; neighbours 4 Hg at 2.69–3.62 Å
Volume 455.4 Å³ per formula unit, formation energy -83 kcal/mol

### Zr2CrTc
Space group Fm-3m (No. 225), 16 atoms in the conventional cell
Cell: a = 6.573 Å
Zr ×8 at 0.2500 0.7500 0.2500; neighbours 4 Tc at 2.85 Å, 4 Cr at 2.85 Å, 6 Zr at 3.29 Å
Cr ×4 at 0.0000 0.0000 0.5000; neighbours 8 Zr at 2.85 Å, 6 Tc at 3.29 Å
Tc ×4 at 0.5000 0.0000 0.5000; neighbours 8 Zr at 2.85 Å, 6 Cr at 3.29 Å
Volume 71.0 Å³ per formula unit, formation energy -12 kcal/mol

### SrNdHf2O6
Space group Cmmm (No. 65), 20 atoms in the conventional cell
Cell: a = 8.082 Å, b = 8.100 Å, c = 4.153 Å
Sr ×2 at 0.5000 0.0000 0.0000; neighbours 12 O at 2.61–3.22 Å
Nd ×2 at 0.5000 0.5000 0.0000; neighbours 12 O at 2.61–3.23 Å
Hf ×4 at 0.7500 0.7500 0.5000; neighbours 6 O at 2.07 Å
O ×4 at 0.7500 0.7500 0.0000; neighbours 2 Hf at 2.08 Å, 2 Nd at 2.86 Å, 2 Sr at 2.86 Å
O ×4 at 0.5000 0.1953 0.5000; neighbours 2 Hf at 2.07 Å, 2 Sr at 2.61 Å, 2 Nd at 3.23 Å
O ×4 at 0.8046 0.0000 0.5000; neighbours 2 Hf at 2.07 Å, 2 Nd at 2.61 Å, 2 Sr at 3.22 Å
Volume 135.9 Å³ per formula unit, formation energy -829 kcal/mol

### BaZnF4
Space group Cmc2_1 (No. 36), 24 atoms in the conventional cell
Cell: a = 4.175 Å, b = 14.462 Å, c = 5.810 Å
Ba ×4 at 0.0000 0.3522 0.0399; neighbours 11 F at 2.62–3.37 Å
Zn ×4 at 0.5000 0.4130 0.5001; neighbours 6 F at 1.96–2.09 Å
F ×4 at 0.0000 0.4226 0.4872; neighbours 2 Zn at 2.09 Å, 3 Ba at 2.79–3.37 Å
F ×4 at 0.5000 0.4704 0.1735; neighbours 2 Zn at 1.96–2.07 Å, 2 Ba at 2.81 Å
F ×4 at 0.0000 0.1989 0.8000; neighbours 1 Zn at 1.99 Å, 3 Ba at 2.62–2.68 Å
F ×4 at 0.0000 0.1678 0.2710; neighbours 1 Zn at 1.96 Å, 3 Ba at 2.62–2.99 Å
Volume 87.7 Å³ per formula unit, formation energy -477 kcal/mol